## Crystal structure (calculated, ±0.05 eV per atom)

CaAg3
Space group Fm-3m (No. 225), 16 atoms in the conventional cell
Cell: a = 6.860 Å
Ca ×4; neighbours 14 Ag at 2.97–3.43 Å
Ag ×8; neighbours 10 Ag at 2.97–3.43 Å, 4 Ca at 2.97 Å
Ag ×4; neighbours 8 Ag at 2.97 Å, 6 Ca at 3.43 Å
Volume 80.7 Å³ per formula unit, formation energy -0.48 eV per formula unit
Same arrangement of atoms: Yb3Nd, FeCd3, Eu3Mo, Cr3Ni